# Crystal structures (computed, ±3 kJ/mol per atom)

Rb3InO3
Space group P2_1/c (No. 14), 28 atoms in the conventional cell
Cell: a = 7.683 Å, b = 7.042 Å, c = 11.263 Å, β = 94.00 °
Rb ×4 at 0.1394 0.8244 0.5739; neighbours 5 O at 2.75–3.57 Å
Rb ×4 at 0.5546 0.1245 0.6548; neighbours 7 O at 2.81–3.72 Å
Rb ×4 at 0.1318 0.3060 0.6925; neighbours 5 O at 2.68–3.10 Å
In ×4 at 0.6610 0.5871 0.5676; neighbours 4 O at 2.02–2.13 Å
O ×4 at 0.7526 0.8528 0.5400; neighbours 1 In at 2.03 Å, 6 Rb at 2.77–3.11 Å
O ×4 at 0.3936 0.5471 0.5991; neighbours 2 In at 2.12 Å, 5 Rb at 2.76–3.72 Å
O ×4 at 0.8041 0.4369 0.6924; neighbours 1 In at 2.02 Å, 6 Rb at 2.68–3.60 Å
Volume 152.0 Å³ per formula unit, formation energy -1079 kJ/mol

RbInTe3O8
Space group P-1 (No. 2), 26 atoms in the conventional cell
Cell: a = 5.748 Å, b = 7.548 Å, c = 11.096 Å, α = 79.39 °, β = 89.35 °, γ = 70.43 °
Rb ×2 at 0.1442 0.1253 0.8327; neighbours 9 O at 2.80–3.46 Å
In ×1 at 0.5000 0.5000 0.0000; neighbours 6 O at 2.14–2.17 Å
In ×1 at 0.0000 0.5000 0.5000; neighbours 6 O at 2.14–2.17 Å
Te ×2 at 0.7741 0.9941 0.5811; neighbours 4 O at 1.86–2.15 Å
Te ×2 at 0.9326 0.6767 0.8509; neighbours 3 O at 1.86–1.91 Å
Te ×2 at 0.4813 0.5267 0.6640; neighbours 3 O at 1.86–1.88 Å
O ×2 at 0.8171 0.7370 0.5860; neighbours 1 Te at 1.86 Å, 1 In at 2.14 Å
O ×2 at 0.7590 0.9335 0.7701; neighbours 2 Te at 1.91–2.07 Å, 2 Rb at 3.17–3.46 Å
O ×2 at 0.1073 0.9755 0.6039; neighbours 2 Te at 1.89–2.15 Å, 1 Rb at 3.00 Å
O ×2 at 0.7350 0.6755 0.9850; neighbours 1 Te at 1.86 Å, 1 In at 2.17 Å, 1 Rb at 2.95 Å
O ×2 at 0.1798 0.7376 0.9225; neighbours 1 Te at 1.86 Å, 1 In at 2.14 Å, 2 Rb at 2.85–3.40 Å
O ×2 at 0.6127 0.4281 0.8249; neighbours 1 Te at 1.86 Å, 1 In at 2.15 Å, 1 Rb at 3.13 Å
O ×2 at 0.7486 0.3698 0.5906; neighbours 1 Te at 1.88 Å, 1 In at 2.15 Å, 1 Rb at 3.36 Å
O ×2 at 0.2702 0.3879 0.6547; neighbours 1 Te at 1.86 Å, 1 In at 2.17 Å, 1 Rb at 2.80 Å
Volume 222.6 Å³ per formula unit, formation energy -1830 kJ/mol

RbInW2O8
Space group P-3m1 (No. 164), 12 atoms in the conventional cell
Cell: a = 5.850 Å, c = 7.457 Å
Rb ×1 at 0.0000 0.0000 0.5000; neighbours 12 O at 2.97–3.38 Å
In ×1 at 0.0000 0.0000 0.0000; neighbours 6 O at 2.12 Å
W ×2 at 0.3333 0.6667 0.2471; neighbours 4 O at 1.74–1.79 Å
O ×6 at 0.8341 0.1659 0.8277; neighbours 1 W at 1.79 Å, 1 In at 2.12 Å, 1 Rb at 2.97 Å
O ×2 at 0.3333 0.6667 0.4801; neighbours 1 W at 1.74 Å, 3 Rb at 3.38 Å
Volume 221.0 Å³ per formula unit, formation energy -2527 kJ/mol
Same arrangement of atoms: RbLuW2O8, KScMo2O8, CsTmW2O8, KFeMo2O8

In6ReO12
Space group P-1 (No. 2), 19 atoms in the conventional cell
Cell: a = 6.038 Å, b = 6.281 Å, c = 6.351 Å, α = 100.44 °, β = 97.63 °, γ = 99.38 °
In ×2 at 0.6126 0.3372 0.1516; neighbours 7 O at 2.11–2.91 Å
In ×2 at 0.1412 0.6072 0.3182; neighbours 7 O at 2.09–2.80 Å
In ×2 at 0.3002 0.1319 0.5803; neighbours 7 O at 2.05–2.81 Å
Re ×1 at 0.0000 0.0000 0.0000; neighbours 6 O at 1.79–2.00 Å
O ×2 at 0.8185 0.5814 0.4286; neighbours 4 In at 2.05–2.19 Å
O ×2 at 0.4017 0.8328 0.5912; neighbours 4 In at 2.08–2.27 Å
O ×2 at 0.5652 0.3831 0.8235; neighbours 4 In at 2.09–2.25 Å
O ×2 at 0.2989 0.0989 0.0160; neighbours 1 Re at 1.79 Å, 3 In at 2.18–2.91 Å
O ×2 at 0.9503 0.0642 0.7025; neighbours 1 Re at 2.00 Å, 3 In at 2.21–2.35 Å
O ×2 at 0.0477 0.6956 0.9024; neighbours 1 Re at 1.98 Å, 3 In at 2.16–2.80 Å
Volume 230.4 Å³ per formula unit, formation energy -3327 kJ/mol

Sr2InReO6
Space group I4/mmm (No. 139), 20 atoms in the conventional cell
Cell: a = 5.692 Å, c = 8.117 Å
Sr ×4 at 0.0000 0.5000 0.7500; neighbours 12 O at 2.85 Å
In ×2 at 0.5000 0.5000 0.0000; neighbours 6 O at 2.09 Å
Re ×2 at 0.5000 0.5000 0.5000; neighbours 6 O at 1.93–1.97 Å
O ×8 at 0.7402 0.2598 0.5000; neighbours 1 Re at 1.93 Å, 1 In at 2.09 Å, 4 Sr at 2.86 Å
O ×4 at 0.5000 0.5000 0.7423; neighbours 1 Re at 1.97 Å, 1 In at 2.09 Å, 4 Sr at 2.85 Å
Volume 131.5 Å³ per formula unit, formation energy -2289 kJ/mol
Same arrangement of atoms: Rb2AgNiF6, Ba2FeWO6, Ba2MnNbO6, Rb2CuRuF6

InRhO3
Space group Pna2_1 (No. 33), 20 atoms in the conventional cell
Cell: a = 5.425 Å, b = 5.316 Å, c = 7.535 Å
In ×4 at 0.0430 0.0057 0.0265; neighbours 6 O at 2.11–2.33 Å
Rh ×4 at 0.4817 0.9995 0.7953; neighbours 6 O at 2.02–2.06 Å
O ×4 at 0.2728 0.2967 0.8821; neighbours 2 Rh at 2.02–2.05 Å, 2 In at 2.11–2.26 Å
O ×4 at 0.9169 0.6264 0.0469; neighbours 2 Rh at 2.04–2.06 Å, 2 In at 2.13–2.15 Å
O ×4 at 0.6413 0.6593 0.7492; neighbours 2 Rh at 2.04–2.06 Å, 2 In at 2.12–2.33 Å
Volume 54.3 Å³ per formula unit, formation energy -663 kJ/mol

# Crystal structure (±0.03 eV/atom)

### InRhO3
Space group P2_1/c (No. 14), 40 atoms in the conventional cell
Cell: a = 7.557 Å, b = 7.551 Å, c = 10.555 Å, β = 134.25 °
In ×4 at 0.4496 0.7449 0.7291; neighbours 7 O at 2.11–2.89 Å
In ×4 at 0.9530 0.7336 0.2228; neighbours 6 O at 2.11–2.30 Å
Rh ×2 at 0.0000 0.5000 0.5000; neighbours 6 O at 2.03–2.06 Å
Rh ×2 at 0.5000 0.5000 0.0000; neighbours 6 O at 2.05–2.08 Å
Rh ×2 at 0.0000 0.5000 0.0000; neighbours 6 O at 2.03–2.05 Å
Rh ×2 at 0.5000 0.5000 0.5000; neighbours 6 O at 2.03–2.07 Å
O ×4 at 0.6550 0.9708 0.8989; neighbours 2 Rh at 2.03–2.07 Å, 2 In at 2.16–2.29 Å
O ×4 at 0.8525 0.0411 0.7501; neighbours 2 Rh at 2.05–2.08 Å, 3 In at 2.13–2.89 Å
O ×4 at 0.0722 0.7524 0.4717; neighbours 2 Rh at 2.03–2.06 Å, 2 In at 2.11–2.17 Å
O ×4 at 0.7779 0.0958 0.2479; neighbours 2 Rh at 2.03–2.05 Å, 2 In at 2.11–2.25 Å
O ×4 at 0.5766 0.7494 0.6023; neighbours 2 Rh at 2.04 Å, 2 In at 2.12–2.16 Å
O ×4 at 0.7145 0.9033 0.4625; neighbours 2 Rh at 2.04 Å, 2 In at 2.11–2.23 Å
Volume 53.9 Å³ per formula unit, formation energy −1.388 eV/atom